# Crystal structures of BaP3 (calculated, machine-learned potential, ±7 meV/atom)

a) P2_1/c, 97.8 Å³ per formula unit, energy above the lowest 15 meV/atom; a = 6.458 Å, b = 7.684 Å, c = 8.143 Å, β = 104.6 °
   Ba (0.813, 0.887, 0.697): 10 P at 3.24–3.54 Å, 7 Ba at 4.50–5.21 Å
   P (0.536, 0.368, 0.556): 3 P at 2.21–2.22 Å, 2 Ba at 3.29–3.38 Å
   P (0.688, 0.463, 0.814): 2 P at 2.19–2.21 Å, 4 Ba at 3.24–3.54 Å
   P (0.804, 0.228, 0.959): 2 P at 2.19–2.21 Å, 4 Ba at 3.29–3.53 Å
b) C2/m, 96.2 Å³ per formula unit, energy above the lowest 0 meV/atom; a = 11.579 Å, b = 7.625 Å, c = 4.727 Å, β = 112.8 °
   Ba (0.828, 0.000, 0.186): 10 P at 3.18–3.58 Å, 6 Ba at 3.94–4.95 Å
   P (0.593, 0.000, 0.487): 3 P at 2.19–2.21 Å, 2 Ba at 3.37–3.52 Å
   P (0.414, 0.234, 0.789): 2 P at 2.19 Å, 4 Ba at 3.18–3.58 Å

---

# Crystal structures of BaP4O11

A) P2_1/c, 273.2 Å³ per formula unit, energy above the lowest 9 meV/atom
   Ba: 7 O at 2.59–3.42 Å
   P: 4 O at 1.45–1.63 Å
   O: 1 to 2 P at 1.45–1.63 Å, 0 to 2 Ba at 2.59–3.42 Å
B) P2_1/c, 264.6 Å³ per formula unit, energy above the lowest 13 meV/atom
   Ba: 7 O at 2.57–2.99 Å
   P: 4 O at 1.46–1.64 Å
   O: 1 to 2 P at 1.46–1.64 Å, 0 to 2 Ba at 2.57–2.99 Å
C) P2_1/c, 276.5 Å³ per formula unit, energy above the lowest 0 meV/atom
   Ba: 6 O at 2.60–2.65 Å
   P: 4 O at 1.45–1.63 Å
   O: 1 to 2 P at 1.45–1.63 Å, 0 to 1 Ba at 2.60–2.65 Å
D) P-1, 254.9 Å³ per formula unit, energy above the lowest 11 meV/atom
   Ba: 6 to 7 O at 2.60–3.06 Å
   P: 4 O at 1.45–1.64 Å
   O: 1 to 2 P at 1.45–1.64 Å, 0 to 2 Ba at 2.60–3.06 Å

---

# Crystal structures of BaPb2S3O12 (±12 kJ/mol)

A) Pm, 239.3 Å³ per formula unit, energy above the lowest 2.5 kJ/mol
   Ba: 12 to 13 O at 2.66–3.61 Å
   Pb: 10 O at 2.55–3.03 Å
   S: 4 O at 1.45–1.49 Å
   O: 1 S at 1.45–1.49 Å, 0 to 3 Pb at 2.55–3.03 Å, 0 to 2 Ba at 2.66–3.61 Å

B) P1, 240.1 Å³ per formula unit, energy above the lowest 0.0 kJ/mol
   Ba: 12 to 13 O at 2.67–3.42 Å
   Pb: 8 to 10 O at 2.51–3.07 Å
   S: 4 O at 1.45–1.50 Å
   O: 1 S at 1.45–1.50 Å, 0 to 3 Pb at 2.51–3.07 Å, 0 to 2 Ba at 2.67–3.42 Å

---

# Crystal structures of BaPb3 (±0.6 kcal/mol)

A) P4mm, 130.0 Å³ per formula unit, relative energy 0.2 kcal/mol; a = 4.944 Å, c = 5.320 Å
   Ba (0.000, 0.000, 0.034): 12 Pb at 3.55–3.68 Å, 6 Ba at 4.94–5.32 Å
   Pb (0.500, 0.500, 0.922): 4 Pb at 3.26 Å, 4 Ba at 3.55 Å
   Pb (0.500, 0.000, 0.522): 6 Pb at 3.26–3.50 Å, 4 Ba at 3.59–3.68 Å
B) R-3m, 128.3 Å³ per formula unit, relative energy 0.0 kcal/mol; a = 7.244 Å, c = 25.406 Å
   Ba (0.667, 0.333, 0.116): 12 Pb at 3.60–3.63 Å, 6 Ba at 4.90–5.12 Å
   Ba (0.667, 0.333, 0.333): 12 Pb at 3.62–3.64 Å, 6 Ba at 5.12 Å
   Pb (0.626, 0.813, 0.110): 6 Pb at 3.18–3.43 Å, 4 Ba at 3.60–3.64 Å
   Pb (0.500, 0.000, 0.000): 8 Pb at 3.42–3.62 Å, 4 Ba at 3.62 Å